# Relaxed crystal structures (calculated, from a machine-learned potential, ±4 kJ/mol per atom)

Ba2MgErSbO6
Space group P1 (No. 1), 11 atoms in the conventional cell
Cell: a = 5.908 Å, b = 5.962 Å, c = 6.872 Å, α = 66.22 °, β = 65.91 °, γ = 61.58 °
Ba ×1 at 0.1763 0.2897 0.2437; neighbours 8 O at 2.71–3.23 Å
Ba ×1 at 0.7896 0.8497 0.6172; neighbours 7 O at 2.51–3.31 Å
Er ×1 at 0.9799 0.0087 0.9995; neighbours 6 O at 2.14–2.46 Å
Mg ×1 at 0.5348 0.6097 0.1401; neighbours 4 O at 1.92–2.09 Å
Sb ×1 at 0.4651 0.4826 0.6641; neighbours 3 O at 1.93–1.97 Å
O ×1 at 0.4007 0.6517 0.8839; neighbours 1 Sb at 1.96 Å, 1 Mg at 2.09 Å, 1 Er at 2.46 Å, 2 Ba at 2.73–2.88 Å
O ×1 at 0.8210 0.7324 0.0391; neighbours 1 Mg at 1.92 Å, 1 Er at 2.14 Å, 2 Ba at 2.74–2.76 Å
O ×1 at 0.2957 0.2281 0.8350; neighbours 1 Sb at 1.93 Å, 1 Er at 2.42 Å, 2 Ba at 2.74–2.96 Å
O ×1 at 0.1666 0.7989 0.2718; neighbours 1 Mg at 1.92 Å, 1 Er at 2.18 Å, 3 Ba at 2.51–3.09 Å
O ×1 at 0.6632 0.2256 0.2424; neighbours 1 Mg at 1.95 Å, 1 Er at 2.20 Å, 3 Ba at 2.71–3.23 Å
O ×1 at 0.8373 0.2532 0.6700; neighbours 1 Sb at 1.97 Å, 1 Er at 2.39 Å, 3 Ba at 2.73–3.31 Å
Volume 187.6 Å³ per formula unit, formation energy −3004 kJ/mol

Ba3Er2MoO9
Space group C2/c (No. 15), 60 atoms in the conventional cell
Cell: a = 10.383 Å, b = 5.937 Å, c = 14.620 Å, β = 90.56 °
Ba ×8 at 0.3340 0.0002 0.5872; neighbours 12 O at 2.70–3.22 Å
Ba ×4 at 0.0000 0.0019 0.2500; neighbours 12 O at 2.70–3.30 Å
Er ×8 at 0.1674 0.4981 0.6663; neighbours 6 O at 2.14–2.31 Å
Mo ×4 at 0.0000 0.0000 0.0000; neighbours 6 O at 1.92 Å
O ×8 at 0.2319 0.2015 0.7357; neighbours 2 Er at 2.14 Å, 4 Ba at 2.70–3.30 Å
O ×8 at 0.4117 0.6981 0.4159; neighbours 1 Mo at 1.93 Å, 1 Er at 2.31 Å, 4 Ba at 2.81–3.19 Å
O ×8 at 0.0660 0.7405 0.0634; neighbours 1 Mo at 1.92 Å, 1 Er at 2.31 Å, 4 Ba at 2.83–3.22 Å
O ×8 at 0.3489 0.4992 0.5759; neighbours 1 Mo at 1.93 Å, 1 Er at 2.31 Å, 4 Ba at 2.97–3.03 Å
O ×4 at 0.5000 0.9885 0.2500; neighbours 2 Er at 2.14 Å, 4 Ba at 2.89–3.05 Å
Volume 225.3 Å³ per formula unit, formation energy −4697 kJ/mol

BaNiEr2O5
Space group Immm (No. 71), 18 atoms in the conventional cell
Cell: a = 3.749 Å, b = 5.700 Å, c = 11.226 Å
Ba ×2 at 0.5000 0.0000 0.5000; neighbours 10 O at 2.85–2.92 Å
Er ×4 at 0.5000 0.5000 0.2973; neighbours 7 O at 2.22–2.39 Å
Ni ×2 at 0.0000 0.5000 0.5000; neighbours 6 O at 1.87–2.17 Å
O ×2 at 0.0000 0.0000 0.0000; neighbours 2 Ni at 1.87 Å, 2 Er at 2.28 Å, 2 Ba at 2.85 Å
O ×8 at 0.5000 0.7602 0.1498; neighbours 1 Ni at 2.17 Å, 3 Er at 2.22–2.39 Å, 2 Ba at 2.92 Å
Volume 120.0 Å³ per formula unit, formation energy −2725 kJ/mol

Ba3Er4O9
Space group R32 (No. 155), 48 atoms in the conventional cell
Cell: a = 6.041 Å, c = 25.203 Å
Ba ×6 at 0.3333 0.6667 0.5843; neighbours 9 O at 2.75–3.44 Å
Ba ×3 at 0.6667 0.3333 0.8333; neighbours 12 O at 2.66–3.38 Å
Er ×6 at 0.6667 0.3333 0.6766; neighbours 6 O at 2.19–2.39 Å
Er ×6 at 0.0000 0.0000 0.7821; neighbours 6 O at 2.20–2.27 Å
O ×18 at 0.7683 0.6529 0.6105; neighbours 3 Er at 2.19–2.39 Å, 3 Ba at 2.75–3.44 Å
O ×9 at 0.1067 0.7734 0.8333; neighbours 2 Er at 2.20 Å, 4 Ba at 2.66–3.38 Å
Volume 265.5 Å³ per formula unit, formation energy −5499 kJ/mol
Same arrangement of atoms: Ba3Ho4O9, Ba3Yb4O9

BaErO3
Space group Pm-3m (No. 221), 5 atoms in the conventional cell
Cell: a = 4.276 Å
Ba ×1 at 0.0000 0.0000 0.0000; neighbours 12 O at 3.02 Å
Er ×1 at 0.5000 0.5000 0.5000; neighbours 6 O at 2.14 Å
O ×3 at 0.5000 0.5000 0.0000; neighbours 2 Er at 2.14 Å, 4 Ba at 3.02 Å
Volume 78.2 Å³ per formula unit, formation energy −1478 kJ/mol
Same arrangement of atoms: RbYbO3, RbPbCl3, AcGaO3, RbHgF3

Ba2ErPaO6
Space group Fm-3m (No. 225), 40 atoms in the conventional cell
Cell: a = 8.740 Å
Ba ×8 at 0.2500 0.2500 0.7500; neighbours 12 O at 3.09 Å
Er ×4 at 0.5000 0.0000 0.5000; neighbours 6 O at 2.21 Å
Pa ×4 at 0.5000 0.5000 0.5000; neighbours 6 O at 2.16 Å
O ×24 at 0.2471 0.0000 0.5000; neighbours 1 Pa at 2.16 Å, 1 Er at 2.21 Å, 4 Ba at 3.09 Å
Volume 166.9 Å³ per formula unit, formation energy −3575 kJ/mol
Same arrangement of atoms: TlBa2SbO6, Cs2LaAuCl6, Cs2LiNdCl6, Rb2AgSbCl6